HoBO3 polymorphs (computed, machine-learned potential, ±0.8 kcal/mol)

a) Ama2, 58.3 Å³ per formula unit, relative energy 10.7 kcal/mol; a = 8.481 Å, b = 6.453 Å, c = 4.262 Å
   Ho: 8 O at 2.23–2.78 Å
   B: 3 O at 1.36–1.38 Å
   O: 1 B at 1.36–1.38 Å, 2 to 3 Ho at 2.23–2.78 Å

b) Cmcm, 53.8 Å³ per formula unit, relative energy 0.0 kcal/mol; a = 11.302 Å, b = 6.514 Å, c = 8.774 Å
   Ho: 8 O at 2.24–2.45 Å
   B: 4 O at 1.44–1.50 Å
   O: 1 to 2 B at 1.44–1.50 Å, 2 to 3 Ho at 2.24–2.45 Å

c) P-1, 54.7 Å³ per formula unit, relative energy 3.5 kcal/mol; a = 6.097 Å, b = 6.330 Å, c = 6.335 Å, α = 92.5 °, β = 107.7 °, γ = 108.0 °
   Ho: 8 to 9 O at 2.20–3.19 Å
   B: 3 O at 1.35–1.40 Å
   O: 1 B at 1.35–1.40 Å, 2 to 3 Ho at 2.20–3.19 Å

d) P-1, 50.1 Å³ per formula unit, relative energy 5.1 kcal/mol; a = 7.162 Å, b = 8.922 Å, c = 9.779 Å, α = 81.3 °, β = 85.7 °, γ = 77.0 °
   Ho: 8 to 10 O at 2.17–3.05 Å
   B: 3 to 4 O at 1.35–1.54 Å
   O: 1 to 2 B at 1.35–1.54 Å, 2 to 4 Ho at 2.17–3.05 Å

e) R-3c, 58.8 Å³ per formula unit, relative energy 4.2 kcal/mol; a = 4.950 Å, c = 16.634 Å
   Ho: 6 O at 2.27 Å
   B: 3 O at 1.38 Å
   O: 1 B at 1.38 Å, 2 Ho at 2.27 Å

f) R32, 59.2 Å³ per formula unit, relative energy 7.6 kcal/mol; a = 4.859 Å, c = 8.678 Å
   Ho: 6 O at 2.27 Å
   B: 3 O at 1.38 Å
   O: 1 B at 1.38 Å, 2 Ho at 2.27 Å